## Relaxed crystal structure (computed, ±0.03 eV/atom)

### Ni2Zr4O
Space group Fd-3m (No. 227), 112 atoms in the conventional cell, origin choice 2
Cell: a = 12.150 Å
Zr ×48 at 0.8750 0.1905 0.8750; neighbours 2 O at 2.27 Å, 4 Ni at 2.74–3.14 Å, 2 Zr at 3.16 Å
Zr ×16 at 0.0000 0.0000 0.0000; neighbours 6 Ni at 2.69 Å, 12 Zr at 3.16–4.30 Å
Ni ×32 at 0.2164 0.0336 0.0336; neighbours 9 Zr at 2.69–3.14 Å
O ×16 at 0.2500 0.7500 0.0000; neighbours 6 Zr at 2.27 Å
Volume 112.1 Å³ per formula unit, formation energy -1.116 eV/atom